## Crystal structures (calculated, ±0.05 eV/atom)

BaMg6C
Space group Amm2 (No. 38), 16 atoms in the conventional cell
Cell: a = 3.580 Å, b = 5.734 Å, c = 20.484 Å
Ba ×2 at 0.0000 0.5000 0.7121; neighbours 10 Mg at 3.48–4.15 Å, 2 Ba at 3.58 Å
Mg ×4 at 0.0000 0.2531 0.9571; neighbours 1 C at 2.28 Å, 8 Mg at 2.83–3.48 Å
Mg ×4 at 0.5000 0.7700 0.5707; neighbours 2 C at 2.29 Å, 4 Mg at 2.64–3.10 Å, 2 Ba at 3.74 Å
Mg ×2 at 0.5000 0.5000 0.8578; neighbours 6 Mg at 2.92–3.06 Å, 2 Ba at 3.48 Å
Mg ×2 at 0.5000 0.0000 0.8298; neighbours 6 Mg at 2.92–3.48 Å, 4 Ba at 4.15 Å
C ×2 at 0.0000 0.0000 0.5443; neighbours 6 Mg at 2.28 Å
Volume 210.2 Å³ per formula unit, formation energy 0.297 eV/atom

---

BaMg14C
Space group P1 (No. 1), 16 atoms in the conventional cell
Cell: a = 6.044 Å, b = 6.046 Å, c = 11.549 Å, α = 82.19 °, β = 76.70 °, γ = 64.23 °
Ba ×1 at 0.7959 0.0829 0.1149; neighbours 1 C at 2.78 Å, 18 Mg at 3.37–4.34 Å
Mg ×1 at 0.2864 0.8619 0.5745; neighbours 12 Mg at 3.07–3.42 Å
Mg ×1 at 0.2553 0.3640 0.6532; neighbours 12 Mg at 3.10–3.43 Å
Mg ×1 at 0.1586 0.4310 0.1226; neighbours 1 C at 2.32 Å, 7 Mg at 2.77–3.46 Å, 3 Ba at 3.48–3.66 Å
Mg ×1 at 0.7891 0.3635 0.5741; neighbours 12 Mg at 3.04–3.44 Å
Mg ×1 at 0.4462 0.7156 0.1236; neighbours 1 C at 2.32 Å, 7 Mg at 2.78–3.46 Å, 3 Ba at 3.48–3.65 Å
Mg ×1 at 0.7498 0.8547 0.6538; neighbours 12 Mg at 3.08–3.32 Å
Mg ×1 at 0.1765 0.1434 0.3317; neighbours 1 C at 2.46 Å, 10 Mg at 2.77–3.46 Å, 2 Ba at 3.89–3.91 Å
Mg ×1 at 0.9360 0.0960 0.8058; neighbours 10 Mg at 3.04–3.26 Å, 1 Ba at 3.47 Å
Mg ×1 at 0.0825 0.6604 0.3917; neighbours 1 C at 2.18 Å, 12 Mg at 3.06–3.43 Å, 1 Ba at 4.03 Å
Mg ×1 at 0.9008 0.5878 0.9010; neighbours 10 Mg at 3.09–3.22 Å, 2 Ba at 3.84–3.89 Å
Mg ×1 at 0.6264 0.5991 0.3347; neighbours 1 C at 2.48 Å, 10 Mg at 2.78–3.43 Å, 2 Ba at 3.93 Å
Mg ×1 at 0.4245 0.5899 0.8441; neighbours 12 Mg at 3.08–3.46 Å, 1 Ba at 4.34 Å
Mg ×1 at 0.5889 0.1444 0.4107; neighbours 1 C at 2.37 Å, 10 Mg at 2.85–3.46 Å, 1 Ba at 3.37 Å
Mg ×1 at 0.3959 0.0859 0.9020; neighbours 10 Mg at 3.08–3.23 Å, 2 Ba at 3.82–3.89 Å
C ×1 at 0.3872 0.4193 0.2617; neighbours 6 Mg at 2.18–2.48 Å, 1 Ba at 2.78 Å
Volume 369.6 Å³ per formula unit, formation energy 0.068 eV/atom

---

BaMg14C
Space group P1 (No. 1), 16 atoms in the conventional cell
Cell: a = 6.212 Å, b = 6.360 Å, c = 9.780 Å, α = 87.70 °, β = 86.77 °, γ = 79.05 °
Ba ×1 at 0.4889 0.0516 0.2169; neighbours 19 Mg at 3.39–4.38 Å
Mg ×1 at 0.9918 0.1903 0.0722; neighbours 9 Mg at 3.07–3.41 Å, 2 Ba at 3.42–3.60 Å
Mg ×1 at 0.1293 0.1764 0.6130; neighbours 1 C at 2.25 Å, 10 Mg at 3.00–3.41 Å, 1 Ba at 4.38 Å
Mg ×1 at 0.5837 0.5547 0.0877; neighbours 8 Mg at 2.88–3.24 Å, 2 Ba at 3.39–3.53 Å
Mg ×1 at 0.6155 0.7786 0.5819; neighbours 1 C at 2.22 Å, 10 Mg at 3.07–3.30 Å, 1 Ba at 3.96 Å
Mg ×1 at 0.0641 0.6815 0.0958; neighbours 11 Mg at 3.05–3.52 Å, 2 Ba at 4.03–4.10 Å
Mg ×1 at 0.1259 0.6855 0.6364; neighbours 1 C at 2.20 Å, 10 Mg at 2.97–3.25 Å
Mg ×1 at 0.8760 0.4574 0.3438; neighbours 10 Mg at 3.05–3.41 Å, 3 Ba at 4.11–4.32 Å
Mg ×1 at 0.8191 0.4782 0.8268; neighbours 11 Mg at 2.88–3.52 Å
Mg ×1 at 0.6190 0.2600 0.5849; neighbours 1 C at 2.18 Å, 10 Mg at 3.04–3.29 Å, 1 Ba at 4.06 Å
Mg ×1 at 0.3351 0.3640 0.8671; neighbours 11 Mg at 3.10–3.44 Å, 1 Ba at 3.96 Å
Mg ×1 at 0.9768 0.9437 0.3874; neighbours 1 C at 2.21 Å, 9 Mg at 2.97–3.41 Å, 2 Ba at 3.48–3.68 Å
Mg ×1 at 0.8039 0.9794 0.8333; neighbours 1 C at 2.23 Å, 11 Mg at 3.09–3.44 Å, 1 Ba at 4.13 Å
Mg ×1 at 0.3607 0.5505 0.3721; neighbours 8 Mg at 2.97–3.35 Å, 2 Ba at 3.51–3.68 Å
Mg ×1 at 0.3387 0.8749 0.8740; neighbours 10 Mg at 3.05–3.31 Å, 1 Ba at 3.80 Å
C ×1 at 0.8715 0.9732 0.6067; neighbours 6 Mg at 2.18–2.25 Å
Volume 378.6 Å³ per formula unit, formation energy 0.075 eV/atom

---

BaMg6CO8
Space group P1 (No. 1), 16 atoms in the conventional cell
Cell: a = 4.085 Å, b = 4.087 Å, c = 11.238 Å, α = 99.73 °, β = 91.37 °, γ = 90.49 °
Ba ×1 at 0.9833 0.0086 0.9485; neighbours 9 O at 2.59–3.47 Å
Mg ×1 at 0.9592 0.4556 0.4887; neighbours 6 O at 2.04–2.44 Å
Mg ×1 at 0.4582 0.9558 0.4912; neighbours 6 O at 2.04–2.35 Å
Mg ×1 at 0.4474 0.3611 0.2830; neighbours 6 O at 2.05–2.49 Å
Mg ×1 at 0.4727 0.5476 0.6965; neighbours 5 O at 2.04–2.09 Å
Mg ×1 at 0.9432 0.8658 0.3011; neighbours 5 O at 2.04–2.18 Å
Mg ×1 at 0.9718 0.0484 0.6763; neighbours 5 O at 1.97–2.08 Å
C ×1 at 0.5926 0.5567 0.0471; neighbours 2 O at 1.29–1.32 Å
O ×1 at 0.9486 0.3674 0.3042; neighbours 5 Mg at 2.04–2.06 Å
O ×1 at 0.9735 0.5631 0.7094; neighbours 5 Mg at 2.05–2.44 Å, 1 Ba at 2.98 Å
O ×1 at 0.4437 0.8734 0.3071; neighbours 5 Mg at 2.04–2.07 Å
O ×1 at 0.4740 0.0511 0.7037; neighbours 5 Mg at 2.04–2.35 Å, 2 Ba at 3.44–3.47 Å
O ×1 at 0.4530 0.3303 0.0956; neighbours 1 C at 1.29 Å, 1 Mg at 2.09 Å, 2 Ba at 2.69–2.94 Å
O ×1 at 0.4604 0.4633 0.5077; neighbours 6 Mg at 2.05–2.49 Å
O ×1 at 0.4595 0.5915 0.9416; neighbours 1 C at 1.32 Å, 4 Ba at 2.59–3.23 Å
O ×1 at 0.9588 0.9601 0.4984; neighbours 6 Mg at 1.97–2.18 Å
Volume 184.9 Å³ per formula unit, formation energy -2.668 eV/atom

---

BaMgC2O6
Space group R-3m (No. 166), 30 atoms in the conventional cell
Cell: a = 5.008 Å, c = 16.469 Å
Ba ×3 at 0.6667 0.3333 0.3333; neighbours 12 O at 2.92 Å
Mg ×3 at 0.3333 0.6667 0.1667; neighbours 6 O at 2.04 Å
C ×6 at 0.0000 0.0000 0.2408; neighbours 3 O at 1.28 Å
O ×18 at 0.1475 0.8525 0.2430; neighbours 1 C at 1.28 Å, 1 Mg at 2.04 Å, 2 Ba at 2.92 Å
Volume 119.2 Å³ per formula unit, formation energy -2.432 eV/atom

---

BaMgC2O6
Space group R-3c (No. 167), 60 atoms in the conventional cell
Cell: a = 4.999 Å, c = 33.285 Å
Ba ×6 at 0.0000 0.0000 0.7500; neighbours 12 O at 2.77–3.11 Å
Mg ×6 at 0.0000 0.0000 0.0000; neighbours 6 O at 2.05 Å
C ×12 at 0.3333 0.6667 0.7971; neighbours 3 O at 1.28 Å
O ×36 at 0.2923 0.1856 0.8707; neighbours 1 C at 1.28 Å, 1 Mg at 2.05 Å, 2 Ba at 2.77–3.11 Å
Volume 120.1 Å³ per formula unit, formation energy -2.433 eV/atom